## Crystal structures (calculated, from a machine-learned potential, ±5 kJ/mol per atom)

### Mg2PrNd
Space group Fm-3m (No. 225), 16 atoms in the conventional cell
Cell: a = 7.719 Å
Pr ×4 at 0.5000 0.0000 0.5000; neighbours 8 Mg at 3.34 Å, 6 Nd at 3.86 Å
Nd ×4 at 0.5000 0.5000 0.5000; neighbours 8 Mg at 3.34 Å, 6 Pr at 3.86 Å
Mg ×8 at 0.2500 0.2500 0.7500; neighbours 4 Nd at 3.34 Å, 4 Pr at 3.34 Å
Volume 115.0 Å³ per formula unit, formation energy -48 kJ/mol
Same arrangement of atoms: YbTbHg2, NaBaHg2, NdDyTl2

### La10Se14O
Space group I4_1/acd (No. 142), 200 atoms in the conventional cell, origin choice 2
Cell: a = 15.845 Å, c = 20.938 Å
La ×16 at 0.8665 0.1165 0.6250; neighbours 8 Se at 2.99–3.21 Å
La ×32 at 0.3699 0.9731 0.0472; neighbours 8 Se at 2.97–3.57 Å
La ×32 at 0.9951 0.6203 0.1903; neighbours 1 O at 2.47 Å, 8 Se at 2.93–4.04 Å
Se ×32 at 0.8684 0.2721 0.2484; neighbours 6 La at 2.93–4.04 Å
Se ×32 at 0.8207 0.2109 0.0782; neighbours 5 La at 2.99–3.13 Å
Se ×32 at 0.6793 0.5928 0.3430; neighbours 6 La at 3.03–3.57 Å
Se ×16 at 0.8552 0.5000 0.2500; neighbours 6 La at 2.99–3.21 Å
O ×8 at 0.0000 0.7500 0.1250; neighbours 4 La at 2.47 Å
Volume 657.1 Å³ per formula unit, formation energy -5847 kJ/mol
Same arrangement of atoms: Nd10Se14O, Pr10Se14O, Ce10Se14O

### MnPtSb
Space group F-43m (No. 216), 12 atoms in the conventional cell
Cell: a = 6.206 Å
Mn ×4 at 0.7500 0.2500 0.7500; neighbours 4 Sb at 2.69 Å, 6 Pt at 3.10 Å
Sb ×4 at 0.5000 0.5000 0.5000; neighbours 4 Mn at 2.69 Å, 4 Pt at 2.69 Å
Pt ×4 at 0.7500 0.2500 0.2500; neighbours 4 Sb at 2.69 Å, 6 Mn at 3.10 Å
Volume 59.7 Å³ per formula unit, formation energy -36 kJ/mol
Same arrangement of atoms: SrCaSi, NbRuSn, NbCoSn, ZrPtPb